Crystal structures of CsCa3 (computed, from a machine-learned potential, ±3 kJ/mol)

A) Fm-3m, 206.6 Å³ per formula unit, energy above the lowest 0.0 kJ/mol; a = 9.384 Å
   Cs (0.000, 0.000, 0.500): 14 Ca at 4.06–4.69 Å
   Ca (0.750, 0.750, 0.750): 4 Ca at 4.06 Å, 4 Cs at 4.06 Å
   Ca (0.000, 0.000, 0.000): 8 Ca at 4.06 Å, 6 Cs at 4.69 Å

B) I4/mmm, 206.1 Å³ per formula unit, energy above the lowest 0.6 kJ/mol; a = 6.156 Å, c = 10.877 Å
   Cs (0.000, 0.000, 0.000): 12 Ca at 4.11–4.35 Å
   Ca (0.000, 0.500, 0.250): 8 Ca at 4.11–4.35 Å, 4 Cs at 4.11 Å
   Ca (0.000, 0.000, 0.500): 8 Ca at 4.11 Å, 4 Cs at 4.35 Å

Crystal structures of CsCaCl3

A) Pm-3m, 154.0 Å³ per formula unit, energy above the lowest 0.3 kJ/mol
   Cs: 12 Cl at 3.79 Å
   Ca: 6 Cl at 2.68 Å
   Cl: 2 Ca at 2.68 Å, 4 Cs at 3.79 Å
B) I4/mcm, 153.4 Å³ per formula unit, energy above the lowest 0.0 kJ/mol
   Cs: 12 Cl at 3.60–4.00 Å
   Ca: 6 Cl at 2.68 Å
   Cl: 2 Ca at 2.68 Å, 4 Cs at 3.60–4.00 Å
   Cl: 2 Ca at 2.69 Å, 4 Cs at 3.78 Å

Crystal structures of CsCaI3

A) Pnma, 220.0 Å³ per formula unit, energy above the lowest 7.4 kJ/mol; a = 8.685 Å, b = 12.159 Å, c = 8.331 Å
   Cs (0.932, 0.750, 0.523): 9 I at 3.80–4.58 Å
   Ca (0.500, 0.500, 0.500): 6 I at 3.09 Å
   I (0.700, 0.533, 0.804): 2 Ca at 3.09 Å, 3 Cs at 3.80–4.07 Å
   I (0.001, 0.750, 0.068): 2 Ca at 3.09 Å, 3 Cs at 3.82–4.58 Å

B) Pnma, 212.0 Å³ per formula unit, energy above the lowest 0.0 kJ/mol; a = 10.467 Å, b = 4.657 Å, c = 17.396 Å
   Cs (0.071, 0.750, 0.673): 9 I at 3.80–4.35 Å
   Ca (0.162, 0.250, 0.942): 6 I at 3.03–3.17 Å
   I (0.333, 0.750, 0.004): 2 Ca at 3.13 Å, 3 Cs at 3.89–3.96 Å
   I (0.029, 0.250, 0.105): 3 Ca at 3.16 Å, 2 Cs at 4.00–4.35 Å
   I (0.290, 0.250, 0.786): 1 Ca at 3.03 Å, 4 Cs at 3.80–3.83 Å

C) P4mm, 224.9 Å³ per formula unit, energy above the lowest 18.0 kJ/mol; a = 6.081 Å, c = 6.083 Å
   Cs (0.000, 0.000, 0.991): 12 I at 4.28–4.32 Å
   Ca (0.500, 0.500, 0.487): 6 I at 3.04 Å
   I (0.500, 0.000, 0.487): 2 Ca at 3.04 Å, 4 Cs at 4.28–4.32 Å
   I (0.500, 0.500, 0.987): 2 Ca at 3.04 Å, 4 Cs at 4.30 Å